## Crystal structures (calculated, machine-learned potential, ±0.03 eV/atom)

SrLaMnRuO6
Space group Pc (No. 7), 20 atoms in the conventional cell
Cell: a = 5.580 Å, b = 5.606 Å, c = 9.453 Å, β = 125.53 °
Sr ×2 at 0.2538 0.7226 0.2511
La ×2 at 0.7428 0.2117 0.2489
Mn ×2 at 0.9981 0.7465 0.5003
Ru ×2 at 0.5002 0.7456 0.0007
O ×2 at 0.8215 0.7670 0.2563
O ×2 at 0.6913 0.9715 0.4646
O ×2 at 0.2686 0.9632 0.0337
O ×2 at 0.1666 0.2630 0.2439
O ×2 at 0.7355 0.4570 0.4609
O ×2 at 0.3215 0.4608 0.0395
Volume 120.3 Å³ per formula unit, formation energy -2.480 eV/atom

Na2LaGaSiS2O12
Space group P1 (No. 1), 114 atoms in the conventional cell
Cell: a = 8.659 Å, b = 8.776 Å, c = 22.445 Å, α = 87.98 °, β = 87.87 °, γ = 61.60 °
Na: neighbours 5 to 8 O at 2.19–3.04 Å
La: neighbours 7 to 9 O at 2.24–3.40 Å
Ga: neighbours 4 to 6 O at 1.78–2.25 Å
Si: neighbours 4 O at 1.60–1.67 Å
S: neighbours 4 O at 1.44–1.51 Å
O: neighbours 0 to 1 S at 1.44–1.51 Å, 0 to 1 Ga at 1.78–2.25 Å, 0 to 3 Na at 2.19–3.04 Å, 0 to 2 La at 2.24–3.40 Å, 0 to 1 Si at 1.60–1.67 Å
Volume 249.8 Å³ per formula unit, formation energy -2.358 eV/atom